# Crystal structures (calculated, from a machine-learned potential, ±0.03 eV per atom)

BaZn2Si2O7
Space group Cmcm (No. 63), 48 atoms in the conventional cell
Cell: a = 12.932 Å, b = 7.812 Å, c = 6.596 Å
Ba ×4 at 0.5000 0.2683 0.2500
Zn ×8 at 0.7252 0.0000 0.5000
Si ×8 at 0.6185 0.2966 0.7500
O ×4 at 0.5000 0.3821 0.7500
O ×16 at 0.6313 0.1904 0.5441
O ×8 at 0.1925 0.9669 0.7500
Volume 166.6 Å³ per formula unit, formation energy -34.21 eV per formula unit

---

BaSrSmVO6
Space group F-43m (No. 216), 40 atoms in the conventional cell
Cell: a = 8.245 Å
Ba ×4 at 0.0000 0.0000 0.0000
Sr ×4 at 0.0000 0.0000 0.5000
Sm ×4 at 0.7500 0.2500 0.2500
V ×4 at 0.7500 0.2500 0.7500
O ×24 at 0.0222 0.7500 0.7500
Volume 140.1 Å³ per formula unit, formation energy -30.99 eV per formula unit

---

BaTb4SmO12
Space group Amm2 (No. 38), 36 atoms in the conventional cell
Cell: a = 8.310 Å, b = 8.529 Å, c = 8.170 Å
Ba ×2 at 0.0000 0.5000 0.0376
Tb ×8 at 0.7460 0.2712 0.7484
Sm ×2 at 0.5000 0.5000 0.4557
O ×8 at 0.7498 0.7006 0.0035
O ×4 at 0.6832 0.5000 0.6738
O ×4 at 0.7577 0.5000 0.2962
O ×4 at 0.5000 0.6991 0.2791
O ×4 at 0.0000 0.2795 0.7547
Volume 289.5 Å³ per formula unit, formation energy -49.64 eV per formula unit

---

BaTb2SmO6
Space group P1 (No. 1), 10 atoms in the conventional cell
Cell: a = 4.293 Å, b = 6.000 Å, c = 6.074 Å, α = 90.70 °, β = 91.31 °, γ = 92.08 °
Ba ×1 at 0.4841 0.0067 0.0032
Tb ×1 at 0.9942 0.5002 0.0125
Tb ×1 at 0.9988 0.0021 0.4997
Sm ×1 at 0.4520 0.5464 0.5602
O ×1 at 0.4914 0.5224 0.9275
O ×1 at 0.4947 0.9316 0.5206
O ×1 at 0.1217 0.3107 0.3222
O ×1 at 0.9891 0.6730 0.6656
O ×1 at 0.9912 0.1873 0.7966
O ×1 at 0.9827 0.8195 0.1919
Volume 156.3 Å³ per formula unit, formation energy -34.48 eV per formula unit